Crystal structure (calculated, ±0.7 kcal/mol per atom)

### PdSeO3
Space group C2/m (No. 12), 20 atoms in the conventional cell
Cell: a = 6.777 Å, b = 7.012 Å, c = 6.977 Å, β = 118.01 °
Pd ×4 at 0.2500 0.7500 0.0000; neighbours 4 O at 2.00 Å
Se ×4 at 0.3344 0.0000 0.6468; neighbours 3 O at 1.68–1.77 Å
O ×8 at 0.7684 0.8072 0.2887; neighbours 1 Se at 1.68 Å, 1 Pd at 2.00 Å
O ×4 at 0.3903 0.0000 0.1341; neighbours 1 Se at 1.77 Å, 2 Pd at 2.00 Å
Volume 73.2 Å³ per formula unit, formation energy -85 kcal/mol

---

Crystal structure (±1.2 kcal/mol per atom)

### WH
Space group P6_3/mmc (No. 194), 4 atoms in the conventional cell
Cell: a = 2.933 Å, c = 4.696 Å
H ×2 at 0.0000 0.0000 0.5000; neighbours 6 W at 2.06 Å
W ×2 at 0.3333 0.6667 0.7500; neighbours 6 H at 2.06 Å, 6 W at 2.89 Å
Volume 17.5 Å³ per formula unit, formation energy 9 kcal/mol
Same arrangement of atoms: MoH